Mixtures of solids and their lowest-energy products at 0 K (computed, machine-learned potential)

TlCl + Mo: no products of lower energy found
SnF2 + Zn → Sn + ZnF2   −22 ± 1.8 kcal/mol

---

TlCl + HCl: no products of lower energy found
15 PtTe + Gd2Te3 ⟶ 2 GdPt3 + 9 PtTe2   -0.74 ± 1.1 eV

---

TlCoO3 polymorphs (±7 meV/atom)

1) Pnma, 50.8 Å³ per formula unit, relative energy 0 meV/atom; a = 5.285 Å, b = 7.432 Å, c = 5.178 Å
   Tl (0.453, 0.250, 0.515): 9 O at 2.18–3.09 Å
   Co (0.000, 0.500, 0.500): 6 O at 1.92–1.95 Å
   O (0.957, 0.750, 0.604): 2 Co at 1.95 Å, 3 Tl at 2.18–3.09 Å
   O (0.708, 0.057, 0.705): 2 Co at 1.92 Å, 3 Tl at 2.20–2.69 Å

2) R-3, 55.1 Å³ per formula unit, relative energy 8 meV/atom; a = 5.164 Å, c = 14.316 Å
   Tl (0.667, 0.333, 0.208): 6 O at 2.14–2.45 Å
   Co (0.333, 0.667, 0.327): 6 O at 1.91–1.94 Å
   O (0.045, 0.316, 0.259): 2 Co at 1.91–1.94 Å, 2 Tl at 2.14–2.45 Å